# Relaxed crystal structures (calculated, ±0.03 eV/atom)

### NdTa7O19
Space group P-6c2 (No. 188), 54 atoms in the conventional cell
Cell: a = 6.197 Å, c = 19.923 Å
Nd ×2 at 0.6667 0.3333 0.0000; neighbours 8 O at 2.42–2.60 Å
Ta ×12 at 0.6956 0.6672 0.6561; neighbours 7 O at 1.90–2.41 Å
Ta ×2 at 0.0000 0.0000 0.5000; neighbours 6 O at 1.98 Å
O ×4 at 0.6667 0.3333 0.6306; neighbours 3 Ta at 2.05 Å, 1 Nd at 2.60 Å
O ×4 at 0.0000 0.0000 0.6685; neighbours 3 Ta at 2.00 Å
O ×6 at 0.7079 0.6193 0.7500; neighbours 2 Ta at 1.90 Å
O ×12 at 0.2826 0.2378 0.4434; neighbours 2 Ta at 1.98–2.02 Å, 1 Nd at 2.42 Å
O ×12 at 0.5828 0.6665 0.1537; neighbours 3 Ta at 1.99–2.41 Å
Volume 331.3 Å³ per formula unit, formation energy -3.190 eV/atom
Same arrangement of atoms: DyTa7O19

### NdTaO4
Space group C2/c (No. 15), 24 atoms in the conventional cell
Cell: a = 7.091 Å, b = 11.167 Å, c = 5.093 Å, β = 129.63 °
Nd ×4 at 0.5000 0.8678 0.2500; neighbours 8 O at 2.36–2.53 Å
Ta ×4 at 0.0000 0.9022 0.2500; neighbours 6 O at 1.86–2.31 Å
O ×8 at 0.7657 0.9690 0.7936; neighbours 2 Ta at 1.95–2.31 Å, 2 Nd at 2.42–2.53 Å
O ×8 at 0.1516 0.7930 0.1613; neighbours 1 Ta at 1.86 Å, 2 Nd at 2.36–2.43 Å
Volume 77.7 Å³ per formula unit, formation energy -3.528 eV/atom


# Relaxed crystal structures (±3 kJ/mol per atom)

### Nd2Ta2O9
Space group P-1 (No. 2), 13 atoms in the conventional cell
Cell: a = 3.858 Å, b = 6.603 Å, c = 7.887 Å, α = 109.88 °, β = 103.91 °, γ = 92.88 °
Nd ×2 at 0.7188 0.6867 0.3869; neighbours 9 O at 2.32–2.79 Å
Ta ×2 at 0.9674 0.6932 0.9184; neighbours 6 O at 1.89–2.17 Å
O ×2 at 0.9045 0.3423 0.8395; neighbours 2 Ta at 1.95–2.17 Å, 2 Nd at 2.53–2.58 Å
O ×2 at 0.3915 0.9484 0.5476; neighbours 1 O at 1.52 Å, 3 Nd at 2.37–2.79 Å
O ×1 at 0.0000 0.0000 0.0000; neighbours 2 Ta at 1.89 Å
O ×2 at 0.4548 0.6556 0.8987; neighbours 2 Ta at 1.94 Å, 1 Nd at 2.51 Å
O ×2 at 0.8276 0.5791 0.6441; neighbours 1 Ta at 1.96 Å, 3 Nd at 2.32–2.58 Å
Volume 181.5 Å³ per formula unit, formation energy -3950 kJ/mol

---

### NdTa3O9
Space group Pc (No. 7), 130 atoms in the conventional cell
Cell: a = 11.570 Å, b = 12.426 Å, c = 14.615 Å, β = 121.68 °
Nd: neighbours 9 to 12 O at 2.39–3.32 Å
Ta: neighbours 6 O at 1.82–2.14 Å
O: neighbours 2 Ta at 1.82–2.14 Å, 0 to 3 Nd at 2.39–3.32 Å
Volume 178.8 Å³ per formula unit, formation energy -4066 kJ/mol